Relaxed crystal structures (computed, from a machine-learned potential, ±0.03 eV per atom)

### SbSeI
Space group Pnma (No. 62), 12 atoms in the conventional cell
Cell: a = 8.655 Å, b = 4.097 Å, c = 10.320 Å
Sb ×4 at 0.1214 0.2500 0.3709; neighbours 3 Se at 2.62–2.78 Å, 2 I at 3.13 Å
Se ×4 at 0.3345 0.2500 0.0495; neighbours 3 Sb at 2.62–2.78 Å
I ×4 at 0.5156 0.2500 0.6727; neighbours 2 Sb at 3.13 Å
Volume 91.5 Å³ per formula unit, formation energy -1.03 eV per formula unit

---

### Sr3SbI3
Space group I4_132 (No. 214), 56 atoms in the conventional cell
Cell: a = 13.224 Å
Sr ×24 at 0.1250 0.1185 0.3685; neighbours 2 Sb at 3.22 Å, 4 I at 3.36–3.40 Å
Sb ×8 at 0.1250 0.1250 0.1250; neighbours 6 Sr at 3.22 Å
I ×24 at 0.1250 0.6215 0.6285; neighbours 4 Sr at 3.36–3.40 Å
Volume 289.1 Å³ per formula unit, formation energy -12.22 eV per formula unit
Same arrangement of atoms: Pr3PBr3, La3AsBr3, Gd3SiBr3, Tb3SiBr3

---

### Sc12I25
Space group P-1 (No. 2), 74 atoms in the conventional cell
Cell: a = 12.705 Å, b = 12.752 Å, c = 15.576 Å, α = 75.93 °, β = 89.88 °, γ = 87.21 °
Sc ×2 at 0.2355 0.1934 0.9625; neighbours 6 I at 2.84–2.97 Å
Sc ×2 at 0.4858 0.4169 0.9345; neighbours 6 I at 2.87–3.07 Å
Sc ×2 at 0.1988 0.0031 0.8038; neighbours 6 I at 2.85–2.96 Å
Sc ×2 at 0.7065 0.5889 0.8898; neighbours 6 I at 2.88–3.02 Å
Sc ×2 at 0.4443 0.1993 0.7611; neighbours 6 I at 2.91–2.94 Å
Sc ×2 at 0.9610 0.8044 0.8417; neighbours 6 I at 2.85–2.95 Å
Sc ×2 at 0.6763 0.3964 0.7207; neighbours 6 I at 2.90–2.95 Å
Sc ×2 at 0.4172 0.0000 0.5824; neighbours 6 I at 2.87–3.05 Å
Sc ×2 at 0.6316 0.1892 0.5545; neighbours 6 I at 2.89–3.01 Å
Sc ×2 at 0.9252 0.5868 0.6679; neighbours 6 I at 2.87–3.03 Å
Sc ×2 at 0.9021 0.4173 0.5162; neighbours 6 I at 2.89–3.08 Å
Sc ×2 at 0.1567 0.8043 0.6415; neighbours 6 I at 2.90–2.94 Å
I ×2 at 0.3770 0.0304 0.9125; neighbours 3 Sc at 2.91–2.94 Å
I ×2 at 0.8917 0.6319 0.9897; neighbours 3 Sc at 2.93–2.97 Å
I ×2 at 0.6127 0.2362 0.8752; neighbours 3 Sc at 2.90–3.07 Å
I ×2 at 0.1328 0.8346 0.9488; neighbours 2 Sc at 2.85–2.87 Å
I ×2 at 0.8524 0.4326 0.8289; neighbours 3 Sc at 2.93–2.98 Å
I ×2 at 0.5761 0.0297 0.7117; neighbours 3 Sc at 2.89–2.96 Å
I ×2 at 0.8113 0.2373 0.6620; neighbours 3 Sc at 2.91–3.08 Å
I ×2 at 0.0897 0.6330 0.7879; neighbours 3 Sc at 2.91–2.98 Å
I ×2 at 0.3321 0.5823 0.9569; neighbours 3 Sc at 2.87–2.89 Å
I ×2 at 0.0666 0.1667 0.8513; neighbours 2 Sc at 2.84 Å
I ×2 at 0.0682 0.4155 0.6428; neighbours 3 Sc at 2.87–2.89 Å
I ×2 at 0.5850 0.7678 0.9295; neighbours 3 Sc at 2.88–2.97 Å
I ×2 at 0.3135 0.3644 0.8165; neighbours 3 Sc at 2.91–3.06 Å
I ×2 at 0.3354 0.8406 0.7444; neighbours 3 Sc at 2.90–3.05 Å
I ×2 at 0.7760 0.0278 0.5110; neighbours 3 Sc at 2.89–2.94 Å
I ×2 at 0.8242 0.9680 0.8869; neighbours 2 Sc at 2.85–2.87 Å
I ×2 at 0.0159 0.2312 0.4719; neighbours 3 Sc at 2.90–2.94 Å
I ×2 at 0.2730 0.1613 0.6491; neighbours 3 Sc at 2.92–3.05 Å
I ×2 at 0.2861 0.6360 0.5868; neighbours 3 Sc at 2.93–3.07 Å
I ×2 at 0.5420 0.5657 0.7681; neighbours 3 Sc at 2.90–2.93 Å
I ×2 at 0.7900 0.7527 0.7337; neighbours 3 Sc at 2.95–3.03 Å
I ×2 at 0.2575 0.4356 0.4329; neighbours 3 Sc at 2.87–2.95 Å
I ×2 at 0.5048 0.3650 0.6070; neighbours 3 Sc at 2.91–2.97 Å
I ×2 at 0.5444 0.8155 0.5611; neighbours 3 Sc at 2.87 Å
I ×2 at 0.9770 0.0278 0.3108; neighbours 3 Sc at 2.90–2.96 Å
Volume 1222.4 Å³ per formula unit, formation energy -47.62 eV per formula unit